## Relaxed crystal structures (calculated, ±0.05 eV per atom)

LiY2Ga
Space group Fm-3m (No. 225), 16 atoms in the conventional cell
Cell: a = 7.177 Å
Li ×4 at 0.5000 0.5000 0.0000
Y ×8 at 0.2500 0.2500 0.7500
Ga ×4 at 0.0000 0.5000 0.0000
Volume 92.4 Å³ per formula unit, formation energy -1.54 eV per formula unit

Ac
Space group P6_3/mmc (No. 194), 4 atoms in the conventional cell
Cell: a = 3.974 Å, c = 12.873 Å
Ac ×2 at 0.0000 0.0000 0.0000
Ac ×2 at 0.3333 0.6667 0.2500
Volume 44.0 Å³ per formula unit, formation energy 0.00 eV per formula unit

W21S8
Space group I4/m (No. 87), 58 atoms in the conventional cell
Cell: a = 16.630 Å, c = 3.086 Å
W ×8 at 0.3493 0.4369 0.0000
W ×8 at 0.0093 0.2741 0.0000
W ×8 at 0.1901 0.2036 0.0000
W ×8 at 0.9525 0.5802 0.5000
W ×8 at 0.1938 0.3812 0.0000
W ×2 at 0.5000 0.5000 0.5000
S ×8 at 0.0582 0.1360 0.0000
S ×8 at 0.8773 0.7089 0.5000
Volume 426.7 Å³ per formula unit, formation energy 3.34 eV per formula unit

HfMnAl
Space group Amm2 (No. 38), 24 atoms in the conventional cell
Cell: a = 8.398 Å, b = 5.127 Å, c = 8.883 Å
Hf ×4 at 0.1939 0.5000 0.1660
Hf ×4 at 0.3213 0.0000 0.3290
Mn ×2 at 0.0000 0.0000 0.1673
Mn ×4 at 0.5000 0.2727 0.0875
Mn ×2 at 0.5000 0.5000 0.3324
Al ×4 at 0.2604 0.0000 0.0057
Al ×4 at 0.0000 0.2449 0.4121
Volume 47.8 Å³ per formula unit, formation energy -1.18 eV per formula unit

YB3O6
Space group C2/c (No. 15), 40 atoms in the conventional cell
Cell: a = 9.565 Å, b = 7.958 Å, c = 6.134 Å, β = 125.98 °
Y ×4 at 0.5000 0.2029 0.2500
B ×4 at 0.5000 0.7795 0.2500
B ×8 at 0.7745 0.9370 0.4091
O ×8 at 0.6008 0.6861 0.4983
O ×8 at 0.3962 0.8902 0.2966
O ×8 at 0.7979 0.0945 0.4931
Volume 94.5 Å³ per formula unit, formation energy -30.99 eV per formula unit

PmHo3
Space group P6_3/mmc (No. 194), 8 atoms in the conventional cell
Cell: a = 7.114 Å, c = 5.656 Å
Pm ×2 at 0.3333 0.6667 0.7500
Ho ×6 at 0.1657 0.3314 0.2500
Volume 124.0 Å³ per formula unit, formation energy 0.03 eV per formula unit

Pb3V2O8
Space group P2_1/c (No. 14), 26 atoms in the conventional cell
Cell: a = 7.433 Å, b = 6.250 Å, c = 9.328 Å, β = 114.88 °
V ×4 at 0.2945 0.5192 0.5962
Pb ×4 at 0.1142 0.0954 0.7102
Pb ×2 at 0.5000 0.5000 0.0000
O ×4 at 0.5354 0.5431 0.7253
O ×4 at 0.1653 0.4741 0.7112
O ×4 at 0.2509 0.2968 0.4733
O ×4 at 0.2223 0.7597 0.9793
Volume 196.6 Å³ per formula unit, formation energy -24.77 eV per formula unit

C3S2O2F4
Space group P2_1/c (No. 14), 44 atoms in the conventional cell
Cell: a = 5.121 Å, b = 22.680 Å, c = 6.282 Å, β = 115.62 °
C ×4 at 0.4877 0.5595 0.2237
C ×4 at 0.4978 0.8796 0.8375
C ×4 at 0.8161 0.8225 0.3976
S ×4 at 0.6726 0.1183 0.9686
S ×4 at 0.4593 0.6970 0.6981
O ×4 at 0.9493 0.8659 0.4086
O ×4 at 0.3736 0.1609 0.1949
F ×4 at 0.5114 0.0653 0.4852
F ×4 at 0.2563 0.9711 0.7010
F ×4 at 0.9299 0.7230 0.0447
F ×4 at 0.2763 0.4705 0.6360
Volume 164.5 Å³ per formula unit, formation energy -12.31 eV per formula unit